## Relaxed crystal structures (calculated, machine-learned potential, ±5 kJ/mol per atom)

### CaMg2Ni9
Space group R-3m (No. 166), 36 atoms in the conventional cell
Cell: a = 4.845 Å, c = 23.483 Å
Ca ×3 at 0.0000 0.0000 0.0000; neighbours 18 Ni at 2.80–3.14 Å, 2 Mg at 3.36 Å
Mg ×6 at 0.0000 0.0000 0.8568; neighbours 12 Ni at 2.78–2.85 Å, 3 Mg at 3.01 Å, 1 Ca at 3.36 Å
Ni ×18 at 0.8348 0.1652 0.7514; neighbours 7 Ni at 2.39–2.44 Å, 3 Mg at 2.78–2.84 Å, 2 Ca at 3.14 Å
Ni ×3 at 0.6667 0.3333 0.8333; neighbours 6 Ni at 2.39 Å, 6 Mg at 2.85 Å
Ni ×6 at 0.6667 0.3333 0.9999; neighbours 9 Ni at 2.43–2.80 Å, 3 Ca at 2.80 Å
Volume 159.1 Å³ per formula unit, formation energy -145 kJ/mol

### MnInGaS4
Space group R3m (No. 160), 21 atoms in the conventional cell
Cell: a = 3.768 Å, c = 36.693 Å
Mn ×3 at 0.6667 0.3333 0.1025; neighbours 4 S at 2.33–2.53 Å
In ×3 at 0.0000 0.0000 0.2319; neighbours 4 S at 2.44 Å
Ga ×3 at 0.0000 0.0000 0.0026; neighbours 6 S at 2.45–2.58 Å
S ×3 at 0.6667 0.3333 0.2016; neighbours 3 In at 2.44 Å
S ×3 at 0.0000 0.0000 0.1256; neighbours 3 Mn at 2.33 Å
S ×3 at 0.0000 0.0000 0.2983; neighbours 1 In at 2.44 Å, 3 Ga at 2.58 Å
S ×3 at 0.6667 0.3333 0.0336; neighbours 3 Ga at 2.45 Å, 1 Mn at 2.53 Å
Volume 150.4 Å³ per formula unit, formation energy -501 kJ/mol

### Zr2Co4P3
Space group P-62m (No. 189), 36 atoms in the conventional cell
Cell: a = 12.102 Å, c = 3.636 Å
Zr ×3 at 0.4447 0.4447 0.0000; neighbours 6 P at 2.55–3.27 Å, 8 Co at 2.71–2.80 Å, 4 Zr at 3.56–3.64 Å
Zr ×2 at 0.6667 0.3333 0.0000; neighbours 6 P at 2.78 Å, 9 Co at 3.00–3.10 Å, 5 Zr at 3.56–3.64 Å
Zr ×3 at 0.8245 0.8245 0.5000; neighbours 6 P at 2.74–2.79 Å, 10 Co at 2.80–3.21 Å, 4 Zr at 3.64–3.68 Å
Co ×6 at 0.1932 0.3714 0.0000; neighbours 4 P at 2.19–2.28 Å, 4 Co at 2.60 Å, 4 Zr at 2.71–3.10 Å
Co ×6 at 0.1263 0.4807 0.5000; neighbours 4 P at 2.21–2.42 Å, 3 Co at 2.60–2.65 Å, 5 Zr at 2.80–3.21 Å
Co ×1 at 0.0000 0.0000 0.0000; neighbours 3 P at 2.11 Å, 6 Zr at 2.80 Å
Co ×3 at 0.7228 0.0000 0.5000; neighbours 4 P at 2.20–2.31 Å, 4 Co at 2.61 Å, 4 Zr at 2.72–2.94 Å
P ×3 at 0.6554 0.6554 0.0000; neighbours 6 Co at 2.19–2.42 Å, 3 Zr at 2.55–2.74 Å
P ×6 at 0.4826 0.3095 0.5000; neighbours 5 Co at 2.21–2.31 Å, 4 Zr at 2.64–2.78 Å
P ×3 at 0.8255 0.0000 0.0000; neighbours 5 Co at 2.11–2.28 Å, 5 Zr at 2.79–3.27 Å
Volume 115.3 Å³ per formula unit, formation energy -932 kJ/mol

### Y6UO12
Space group R-3 (No. 148), 57 atoms in the conventional cell
Cell: a = 9.901 Å, c = 9.336 Å
Y ×18 at 0.0379 0.7866 0.6420; neighbours 7 O at 2.20–2.71 Å
U ×3 at 0.6667 0.3333 0.3333; neighbours 6 O at 2.08 Å
O ×18 at 0.0300 0.8092 0.3979; neighbours 4 Y at 2.20–2.30 Å
O ×18 at 0.4925 0.8627 0.5536; neighbours 1 U at 2.08 Å, 3 Y at 2.35–2.71 Å
Volume 264.2 Å³ per formula unit, formation energy -7201 kJ/mol

### Ca2ZnIn
Space group P4/mmm (No. 123), 4 atoms in the conventional cell
Cell: a = 5.354 Å, c = 3.710 Å
Ca ×2 at 0.5000 0.0000 0.0000; neighbours 4 Zn at 3.26 Å, 4 In at 3.26 Å, 6 Ca at 3.71–3.79 Å
Zn ×1 at 0.5000 0.5000 0.5000; neighbours 8 Ca at 3.26 Å
In ×1 at 0.0000 0.0000 0.5000; neighbours 8 Ca at 3.26 Å
Volume 106.3 Å³ per formula unit, formation energy -130 kJ/mol

### Ba3Cu6LaY2O14
Space group Cm (No. 8), 52 atoms in the conventional cell
Cell: a = 7.781 Å, b = 7.543 Å, c = 12.149 Å, β = 108.40 °
Ba ×2 at 0.4164 0.0000 0.8196; neighbours 10 O at 2.72–3.13 Å
Ba ×2 at 0.4096 0.5000 0.8148; neighbours 10 O at 2.73–3.13 Å
Ba ×2 at 0.0833 0.0000 0.1860; neighbours 10 O at 2.70–3.06 Å
La ×2 at 0.0790 0.5000 0.1841; neighbours 10 O at 2.51–3.02 Å
Y ×2 at 0.2487 0.5000 0.4983; neighbours 8 O at 2.32–2.48 Å
Y ×2 at 0.2660 0.0000 0.5053; neighbours 8 O at 2.28–3.03 Å
Cu ×4 at 0.7547 0.7443 0.0035; neighbours 4 O at 1.85–1.97 Å
Cu ×4 at 0.0773 0.7523 0.6431; neighbours 5 O at 1.92–2.31 Å
Cu ×4 at 0.9192 0.7509 0.3545; neighbours 5 O at 1.91–2.20 Å
O ×4 at 0.1757 0.7518 0.8433; neighbours 2 Cu at 1.85–2.31 Å, 4 Ba at 2.72 Å
O ×4 at 0.8364 0.7293 0.1640; neighbours 2 Cu at 1.85–2.20 Å, 2 La at 2.51–2.92 Å, 2 Ba at 2.70–2.76 Å
O ×2 at 0.0626 0.0000 0.6056; neighbours 2 Cu at 1.92 Å, 2 Y at 2.28–2.38 Å, 2 Ba at 3.13 Å
O ×2 at 0.5611 0.0000 0.6200; neighbours 2 Cu at 1.92 Å, 2 Y at 2.28–2.38 Å, 2 Ba at 2.98 Å
O ×4 at 0.3184 0.2567 0.6246; neighbours 2 Cu at 1.96 Å, 2 Y at 2.34–2.38 Å, 2 Ba at 2.86–2.97 Å
O ×2 at 0.3763 0.5000 0.3481; neighbours 2 Cu at 1.91 Å, 2 Y at 2.34–3.03 Å, 1 La at 2.53 Å, 1 Ba at 2.91 Å
O ×2 at 0.9554 0.5000 0.3713; neighbours 2 Cu at 1.91 Å, 2 Y at 2.32–2.52 Å, 1 La at 2.73 Å, 1 Ba at 3.06 Å
O ×4 at 0.1794 0.2290 0.3764; neighbours 2 Cu at 1.96 Å, 2 Y at 2.29–2.48 Å, 1 Ba at 2.79 Å, 1 La at 3.02 Å
O ×4 at 0.0110 0.7186 0.0141; neighbours 2 Cu at 1.96 Å, 1 La at 2.56 Å, 3 Ba at 2.78–3.13 Å
Volume 338.3 Å³ per formula unit, formation energy -5561 kJ/mol

### Na3VP3NO9
Space group P2_13 (No. 198), 68 atoms in the conventional cell
Cell: a = 9.385 Å
Na ×4 at 0.9905 0.4905 0.0095; neighbours 6 O at 2.52–2.54 Å, 1 N at 3.04 Å
Na ×4 at 0.6081 0.1081 0.3919; neighbours 6 O at 2.31–2.44 Å
Na ×4 at 0.6982 0.8018 0.1982; neighbours 9 O at 2.33–3.02 Å
V ×4 at 0.5796 0.4204 0.9204; neighbours 6 O at 1.99 Å
P ×12 at 0.7551 0.1675 0.0833; neighbours 3 O at 1.50–1.53 Å, 1 N at 1.72 Å
N ×4 at 0.8035 0.3035 0.1965; neighbours 3 P at 1.72 Å, 1 Na at 3.04 Å
O ×12 at 0.6471 0.2278 0.9772; neighbours 1 P at 1.53 Å, 1 V at 1.99 Å, 2 Na at 2.52–3.01 Å
O ×12 at 0.8890 0.1279 0.0004; neighbours 1 P at 1.52 Å, 1 V at 1.99 Å, 2 Na at 2.44–3.02 Å
O ×12 at 0.6914 0.0486 0.1682; neighbours 1 P at 1.50 Å, 3 Na at 2.31–2.54 Å
Volume 206.6 Å³ per formula unit, formation energy -3945 kJ/mol

### Al2Si2CNO10
Space group Cc (No. 9), 64 atoms in the conventional cell
Cell: a = 5.246 Å, b = 8.993 Å, c = 18.466 Å, β = 92.58 °
Al ×4 at 0.9598 0.9735 0.6694; neighbours 6 O at 1.83–1.92 Å
Al ×4 at 0.4091 0.7912 0.6692; neighbours 6 O at 1.84–1.93 Å
Si ×4 at 0.5744 0.3119 0.5222; neighbours 4 O at 1.60–1.63 Å
Si ×4 at 0.5581 0.6406 0.5218; neighbours 4 O at 1.60–1.63 Å
C ×4 at 0.5166 0.1069 0.8555; neighbours 1 O at 1.17 Å, 1 N at 1.23 Å
N ×4 at 0.4961 0.2355 0.8333; neighbours 1 C at 1.23 Å
O ×4 at 0.0323 0.9757 0.4887; neighbours 2 Si at 1.61 Å
O ×4 at 0.3269 0.7420 0.4892; neighbours 2 Si at 1.61 Å
O ×4 at 0.3289 0.2106 0.5035; neighbours 2 Si at 1.60 Å
O ×4 at 0.6243 0.3304 0.6097; neighbours 1 Si at 1.63 Å, 2 Al at 1.85–1.92 Å
O ×4 at 0.5253 0.6319 0.6092; neighbours 1 Si at 1.63 Å, 2 Al at 1.85–1.93 Å
O ×4 at 0.6302 0.9322 0.6358; neighbours 2 Al at 1.84 Å
O ×4 at 0.2556 0.9425 0.7266; neighbours 2 Al at 1.86–1.92 Å
O ×4 at 0.7346 0.8368 0.7034; neighbours 2 Al at 1.83 Å
O ×4 at 0.8331 0.1310 0.7283; neighbours 2 Al at 1.86–1.92 Å
O ×4 at 0.5358 0.9854 0.8780; neighbours 1 C at 1.17 Å
Volume 217.6 Å³ per formula unit, formation energy -2947 kJ/mol